Crystal structures (calculated, machine-learned potential, ±0.9 kcal/mol per atom)

PrCrTeO6
Space group P-31c (No. 163), 18 atoms in the conventional cell
Cell: a = 5.133 Å, c = 10.149 Å
Pr ×2 at 0.0000 0.0000 0.5000
Cr ×2 at 0.3333 0.6667 0.2500
Te ×2 at 0.3333 0.6667 0.7500
O ×12 at 0.6362 0.6267 0.3557
Volume 115.8 Å³ per formula unit, formation energy -490 kcal/mol

CrPtO2
Space group R-3m (No. 166), 12 atoms in the conventional cell
Cell: a = 2.892 Å, c = 18.182 Å
Cr ×3 at 0.6667 0.3333 0.8333
Pt ×3 at 0.0000 0.0000 0.0000
O ×6 at 0.3333 0.6667 0.7770
Volume 43.9 Å³ per formula unit, formation energy -146 kcal/mol

PuCrO3
Space group Pnma (No. 62), 20 atoms in the conventional cell
Cell: a = 5.510 Å, b = 7.673 Å, c = 5.395 Å
Pu ×4 at 0.4522 0.2500 0.5096
Cr ×4 at 0.0000 0.0000 0.5000
O ×8 at 0.2049 0.0435 0.7962
O ×4 at 0.5212 0.2500 0.0833
Volume 57.0 Å³ per formula unit, formation energy -345 kcal/mol

Rb2Cr2O7
Space group P2_1/c (No. 14), 44 atoms in the conventional cell
Cell: a = 7.580 Å, b = 7.533 Å, c = 15.018 Å, β = 115.31 °
Rb ×4 at 0.9275 0.2485 0.6377
Rb ×4 at 0.4809 0.1177 0.8419
Cr ×4 at 0.6080 0.6665 0.9205
Cr ×4 at 0.0014 0.7742 0.6086
O ×4 at 0.1526 0.8982 0.6961
O ×4 at 0.0994 0.1335 0.8454
O ×4 at 0.1120 0.6695 0.5536
O ×4 at 0.8176 0.5841 0.0236
O ×4 at 0.5282 0.4963 0.1404
O ×4 at 0.6804 0.7213 0.3499
O ×4 at 0.5142 0.2012 0.0414
Volume 193.8 Å³ per formula unit, formation energy -492 kcal/mol

Rb2Cr2O5
Space group Ima2 (No. 46), 36 atoms in the conventional cell
Cell: a = 19.849 Å, b = 5.433 Å, c = 5.277 Å
Rb ×8 at 0.3888 0.4964 0.9900
Cr ×4 at 0.5000 0.5000 0.4899
Cr ×4 at 0.2500 0.4269 0.5454
O ×8 at 0.4997 0.7501 0.2400
O ×8 at 0.3231 0.5508 0.4789
O ×4 at 0.2500 0.3642 0.8829
Volume 142.3 Å³ per formula unit, formation energy -382 kcal/mol

Rb2CrO4
Space group Pnma (No. 62), 28 atoms in the conventional cell
Cell: a = 7.972 Å, b = 5.982 Å, c = 10.619 Å
Rb ×4 at 0.0177 0.2500 0.3050
Rb ×4 at 0.3337 0.2500 0.5907
Cr ×4 at 0.7655 0.2500 0.5783
O ×8 at 0.3101 0.9755 0.3525
O ×4 at 0.7056 0.2500 0.4292
O ×4 at 0.5281 0.7500 0.0878
Volume 126.6 Å³ per formula unit, formation energy -335 kcal/mol

RbCr3O8
Space group C2/m (No. 12), 24 atoms in the conventional cell
Cell: a = 8.518 Å, b = 5.461 Å, c = 7.880 Å, β = 96.62 °
Rb ×2 at 0.5000 0.5000 0.5000
Cr ×2 at 0.0000 0.0000 0.0000
Cr ×4 at 0.1195 0.5000 0.8032
O ×4 at 0.7292 0.5000 0.0474
O ×4 at 0.1752 0.5000 0.6151
O ×8 at 0.0104 0.7519 0.8230
Volume 182.1 Å³ per formula unit, formation energy -533 kcal/mol

RbCrS2O8
Space group P-3c1 (No. 165), 24 atoms in the conventional cell
Cell: a = 4.764 Å, c = 16.485 Å
Rb ×2 at 0.0000 0.0000 0.7500
Cr ×2 at 0.0000 0.0000 0.0000
S ×4 at 0.3333 0.6667 0.8988
O ×4 at 0.3333 0.6667 0.8112
O ×12 at 0.3569 0.2954 0.0710
Volume 162.0 Å³ per formula unit, formation energy -536 kcal/mol